Crystal structure (computed, machine-learned potential, ±4 kJ/mol per atom)

### La2Th11O26
Space group P-1 (No. 2), 39 atoms in the conventional cell
Cell: a = 6.818 Å, b = 6.877 Å, c = 12.521 Å, α = 78.89 °, β = 89.67 °, γ = 80.67 °
La ×2 at 0.3929 0.1941 0.7352; neighbours 8 O at 2.43–2.61 Å
Th ×2 at 0.9248 0.9651 0.6538; neighbours 8 O at 2.37–2.48 Å
Th ×2 at 0.4591 0.7467 0.5838; neighbours 8 O at 2.32–2.44 Å
Th ×2 at 0.8488 0.4265 0.8078; neighbours 8 O at 2.38–2.48 Å
Th ×2 at 0.6922 0.3451 0.1143; neighbours 8 O at 2.40–2.44 Å
Th ×1 at 0.0000 0.5000 0.5000; neighbours 8 O at 2.30–2.53 Å
Th ×2 at 0.7700 0.8846 0.9619; neighbours 8 O at 2.38–2.44 Å
O ×2 at 0.7483 0.1179 0.7892; neighbours 3 Th at 2.38–2.42 Å, 1 La at 2.46 Å
O ×2 at 0.2631 0.8842 0.7128; neighbours 3 Th at 2.33–2.41 Å, 1 La at 2.50 Å
O ×2 at 0.5035 0.5126 0.7515; neighbours 3 Th at 2.37–2.41 Å, 1 La at 2.47 Å
O ×2 at 0.8091 0.6589 0.6331; neighbours 4 Th at 2.42–2.44 Å
O ×2 at 0.0438 0.2819 0.6656; neighbours 3 Th at 2.30–2.48 Å, 1 La at 2.48 Å
O ×2 at 0.5822 0.0385 0.5936; neighbours 3 Th at 2.32–2.41 Å, 1 La at 2.49 Å
O ×2 at 0.3681 0.4386 0.5464; neighbours 3 Th at 2.43–2.53 Å, 1 La at 2.61 Å
O ×2 at 0.1146 0.8068 0.5213; neighbours 4 Th at 2.41 Å
O ×2 at 0.8124 0.6489 0.1306; neighbours 3 Th at 2.38–2.41 Å, 1 La at 2.48 Å
O ×2 at 0.5727 0.0443 0.0925; neighbours 3 Th at 2.38–2.42 Å, 1 La at 2.43 Å
O ×2 at 0.0410 0.2682 0.1735; neighbours 4 Th at 2.39–2.44 Å
O ×2 at 0.1152 0.8085 0.0178; neighbours 4 Th at 2.40–2.44 Å
O ×2 at 0.6558 0.5743 0.9424; neighbours 4 Th at 2.40–2.44 Å
Volume 568.3 Å³ per formula unit, formation energy -15170 kJ/mol